Crystal structure (computed, from a machine-learned potential, ±0.05 eV/atom)

### LiMg6Y
Space group Amm2 (No. 38), 16 atoms in the conventional cell
Cell: a = 5.099 Å, b = 6.405 Å, c = 11.676 Å
Li ×2 at 0.5000 0.5000 0.1591
Y ×2 at 0.0000 0.5000 0.3209
Mg ×4 at 0.0000 0.7484 0.0753
Mg ×2 at 0.0000 0.0000 0.3416
Mg ×4 at 0.5000 0.2528 0.4240
Mg ×2 at 0.5000 0.0000 0.1800
Volume 190.7 Å³ per formula unit, formation energy 0.001 eV/atom